# Relaxed crystal structures (calculated, ±1.2 kcal/mol per atom)

### ZrCu2P2
Space group P-3m1 (No. 164), 5 atoms in the conventional cell
Cell: a = 3.802 Å, c = 6.137 Å
Zr ×1; neighbours 6 P at 2.67 Å, 6 Cu at 3.12 Å, 6 Zr at 3.80 Å
Cu ×2; neighbours 4 P at 2.30–2.40 Å, 3 Cu at 2.77 Å, 3 Zr at 3.12 Å
P ×2; neighbours 4 Cu at 2.30–2.40 Å, 3 Zr at 2.67 Å
Volume 76.8 Å³ per formula unit, formation energy -85 kcal/mol

---

### Zr4CuP
Space group P4/mcc (No. 124), 12 atoms in the conventional cell
Cell: a = 6.465 Å, c = 5.340 Å
Zr ×8; neighbours 2 P at 2.75 Å, 2 Cu at 2.81 Å, 11 Zr at 2.87–3.50 Å
Cu ×2; neighbours 2 Cu at 2.67 Å, 8 Zr at 2.81 Å
P ×2; neighbours 8 Zr at 2.75 Å
Volume 111.6 Å³ per formula unit, formation energy -84 kcal/mol

---

### CuPb3
Space group Cm (No. 8), 8 atoms in the conventional cell
Cell: a = 5.769 Å, b = 12.803 Å, c = 3.373 Å, β = 125.39 °
Cu ×2; neighbours 8 Pb at 2.87–2.93 Å
Pb ×4; neighbours 2 Cu at 2.89–2.93 Å, 8 Pb at 3.33–3.37 Å
Pb ×2; neighbours 4 Cu at 2.87–2.92 Å, 6 Pb at 3.34–3.37 Å
Volume 101.6 Å³ per formula unit, formation energy 14 kcal/mol

---

### CuPb3
Space group Pm-3m (No. 221), 4 atoms in the conventional cell
Cell: a = 4.661 Å
Cu ×1; neighbours 12 Pb at 3.30 Å
Pb ×3; neighbours 8 Pb at 3.30 Å, 4 Cu at 3.30 Å
Volume 101.2 Å³ per formula unit, formation energy 23 kcal/mol